Relaxed crystal structures (computed, machine-learned potential, ±1.2 kcal/mol per atom)

Ni2Mn3SbP6O24
Space group P1 (No. 1), 36 atoms in the conventional cell
Cell: a = 8.254 Å, b = 8.348 Å, c = 8.488 Å, α = 118.73 °, β = 91.10 °, γ = 118.67 °
Mn ×1 at 0.1479 0.7185 0.8582; neighbours 6 O at 1.86–2.17 Å
Mn ×1 at 0.3600 0.2863 0.6433; neighbours 6 O at 1.88–2.19 Å
Mn ×1 at 0.6406 0.7151 0.3599; neighbours 6 O at 1.86–2.20 Å
Ni ×1 at 0.9995 0.9875 0.9932; neighbours 6 O at 2.00–2.27 Å
Ni ×1 at 0.5002 0.9992 0.4984; neighbours 6 O at 2.04–2.18 Å
Sb ×1 at 0.8574 0.2850 0.1412; neighbours 6 O at 1.89–2.00 Å
P ×1 at 0.7465 0.4971 0.5450; neighbours 4 O at 1.49–1.55 Å
P ×1 at 0.0416 0.7985 0.2544; neighbours 4 O at 1.50–1.56 Å
P ×1 at 0.4462 0.2024 0.9495; neighbours 4 O at 1.48–1.56 Å
P ×1 at 0.5454 0.7932 0.0480; neighbours 4 O at 1.48–1.61 Å
P ×1 at 0.9603 0.2175 0.7509; neighbours 4 O at 1.50–1.61 Å
P ×1 at 0.2547 0.5050 0.4582; neighbours 4 O at 1.48–1.59 Å
O ×1 at 0.3132 0.3773 0.4941; neighbours 1 P at 1.50 Å, 1 Mn at 1.88 Å
O ×1 at 0.5214 0.5869 0.8959; neighbours 1 P at 1.48 Å, 1 Mn at 2.04 Å
O ×1 at 0.9113 0.6739 0.7370; neighbours 1 P at 1.54 Å, 1 Mn at 1.97 Å, 1 Ni at 2.18 Å
O ×1 at 0.1171 0.1834 0.6891; neighbours 1 P at 1.51 Å, 1 Mn at 1.90 Å
O ×1 at 0.8083 0.3735 0.3808; neighbours 1 P at 1.55 Å, 1 Sb at 1.93 Å
O ×1 at 0.5869 0.3111 0.5576; neighbours 1 P at 1.54 Å, 1 Mn at 1.98 Å, 1 Ni at 2.12 Å
O ×1 at 0.0431 0.8341 0.0945; neighbours 1 P at 1.52 Å, 1 Ni at 2.00 Å, 1 Mn at 2.17 Å
O ×1 at 0.2427 0.9506 0.4011; neighbours 1 P at 1.52 Å, 1 Ni at 2.04 Å, 1 Mn at 2.19 Å
O ×1 at 0.3910 0.8294 0.0097; neighbours 1 P at 1.51 Å, 1 Mn at 1.87 Å
O ×1 at 0.4363 0.1660 0.7526; neighbours 1 P at 1.54 Å, 1 Mn at 1.94 Å, 1 Ni at 2.18 Å
O ×1 at 0.7523 0.9816 0.0675; neighbours 1 P at 1.61 Å, 1 Sb at 1.98 Å, 1 Ni at 2.13 Å
O ×1 at 0.0131 0.4469 0.8297; neighbours 1 P at 1.50 Å, 1 Mn at 1.86 Å
O ×1 at 0.9918 0.5622 0.1733; neighbours 1 P at 1.56 Å, 1 Sb at 1.89 Å
O ×1 at 0.2499 0.0184 0.9327; neighbours 1 P at 1.55 Å, 1 Mn at 1.95 Å, 1 Ni at 2.06 Å
O ×1 at 0.5678 0.8378 0.2483; neighbours 1 P at 1.54 Å, 1 Mn at 1.95 Å, 1 Ni at 2.16 Å
O ×1 at 0.6089 0.1672 0.9840; neighbours 1 P at 1.56 Å, 1 Sb at 1.91 Å
O ×1 at 0.7589 0.0524 0.6029; neighbours 1 P at 1.52 Å, 1 Ni at 2.04 Å, 1 Mn at 2.20 Å
O ×1 at 0.9447 0.1745 0.9169; neighbours 1 P at 1.61 Å, 1 Sb at 2.00 Å, 1 Ni at 2.17 Å
O ×1 at 0.4149 0.6820 0.4349; neighbours 1 P at 1.55 Å, 1 Mn at 1.92 Å, 1 Ni at 2.15 Å
O ×1 at 0.1792 0.6156 0.5996; neighbours 1 P at 1.48 Å, 1 Mn at 2.01 Å
O ×1 at 0.8875 0.8201 0.3356; neighbours 1 P at 1.50 Å, 1 Mn at 1.86 Å
O ×1 at 0.0922 0.3197 0.2538; neighbours 1 P at 1.59 Å, 1 Sb at 1.97 Å, 1 Ni at 2.27 Å
O ×1 at 0.4885 0.4169 0.1057; neighbours 1 P at 1.48 Å, 1 Mn at 2.04 Å
O ×1 at 0.6789 0.6133 0.5024; neighbours 1 P at 1.49 Å, 1 Mn at 1.88 Å
Volume 425.6 Å³ per formula unit, formation energy -1809 kcal/mol

---

RbW3O9
Space group P6_3/mcm (No. 193), 26 atoms in the conventional cell
Cell: a = 7.385 Å, c = 7.569 Å
Rb ×2 at 0.0000 0.0000 0.5000; neighbours 18 O at 3.29–3.69 Å
W ×6 at 0.5214 0.0000 0.7500; neighbours 6 O at 1.83–2.01 Å
O ×6 at 0.5000 0.0000 0.5000; neighbours 2 W at 1.90 Å, 2 Rb at 3.69 Å
O ×12 at 0.7863 0.5801 0.7500; neighbours 2 W at 1.83–2.01 Å, 2 Rb at 3.29 Å
Volume 178.8 Å³ per formula unit, formation energy -682 kcal/mol

---

MgMn3HO6
Space group Cm (No. 8), 22 atoms in the conventional cell
Cell: a = 14.199 Å, b = 2.913 Å, c = 5.143 Å, β = 93.72 °
Mg ×2 at 0.3289 0.5000 0.9701; neighbours 6 O at 1.97–2.22 Å
Mn ×2 at 0.0204 0.0000 0.9820; neighbours 6 O at 1.80–2.01 Å
Mn ×2 at 0.3744 0.0000 0.4733; neighbours 6 O at 1.91–2.60 Å
Mn ×2 at 0.1577 0.5000 0.4928; neighbours 6 O at 2.00–2.47 Å
H ×2 at 0.1942 0.0000 0.9253; neighbours 1 O at 0.97 Å
O ×2 at 0.0782 0.5000 0.8244; neighbours 3 Mn at 1.88–2.10 Å
O ×2 at 0.4380 0.0000 0.1129; neighbours 3 Mn at 2.01–2.11 Å, 2 Mg at 2.22 Å
O ×2 at 0.1026 0.0000 0.2644; neighbours 3 Mn at 1.80–2.00 Å
O ×2 at 0.4222 0.5000 0.6843; neighbours 3 Mn at 1.91–2.00 Å, 1 Mg at 2.04 Å
O ×2 at 0.2464 0.0000 0.8113; neighbours 1 H at 0.97 Å, 2 Mg at 2.01 Å, 3 Mn at 2.47–2.60 Å
O ×2 at 0.2953 0.5000 0.3351; neighbours 3 Mn at 1.94–2.16 Å, 1 Mg at 1.97 Å
Volume 106.1 Å³ per formula unit, formation energy -510 kcal/mol